Crystal structure (computed, ±0.03 eV per atom)

Fe5O8F2
Space group P1 (No. 1), 30 atoms in the conventional cell
Cell: a = 4.579 Å, b = 5.457 Å, c = 12.386 Å, α = 101.03 °, β = 90.09 °, γ = 91.96 °
Fe ×1 at 0.4956 0.4701 0.9987; neighbours 5 O at 1.87–2.14 Å, 1 F at 1.98 Å
Fe ×1 at 0.5068 0.9078 0.5996; neighbours 6 O at 1.86–2.14 Å
Fe ×1 at 0.4586 0.7047 0.7977; neighbours 4 O at 1.89–2.03 Å, 2 F at 2.02 Å
Fe ×1 at 0.5214 0.0888 0.3948; neighbours 5 O at 1.86–1.95 Å, 1 F at 2.13 Å
Fe ×1 at 0.5254 0.2874 0.2000; neighbours 5 O at 1.84–1.97 Å, 1 F at 2.12 Å
Fe ×1 at 0.9940 0.4124 0.6007; neighbours 4 O at 1.92–1.98 Å, 2 F at 1.99 Å
Fe ×1 at 0.9951 0.8016 0.1943; neighbours 5 O at 1.84–2.02 Å, 1 F at 2.02 Å
Fe ×1 at 0.0091 0.1850 0.8005; neighbours 5 O at 1.80–1.94 Å, 1 F at 2.13 Å
Fe ×1 at 0.9804 0.6269 0.4051; neighbours 4 O at 1.85–2.00 Å, 2 F at 2.03 Å
Fe ×1 at 0.0159 0.0042 0.0037; neighbours 5 O at 1.83–1.91 Å, 1 F at 2.07 Å
O ×1 at 0.8085 0.0417 0.1332; neighbours 3 Fe at 1.85–1.97 Å
O ×1 at 0.8187 0.8598 0.3295; neighbours 3 Fe at 1.84–1.95 Å
O ×1 at 0.8140 0.2328 0.9394; neighbours 3 Fe at 1.87–2.03 Å
O ×1 at 0.7986 0.6602 0.5398; neighbours 3 Fe at 1.85–1.98 Å
O ×1 at 0.6903 0.1588 0.5364; neighbours 3 Fe at 1.88–1.98 Å
O ×1 at 0.6998 0.3508 0.3371; neighbours 3 Fe at 1.84–2.00 Å
O ×1 at 0.7060 0.5381 0.1421; neighbours 3 Fe at 1.84–1.98 Å
O ×1 at 0.6879 0.9723 0.7375; neighbours 3 Fe at 1.86–2.03 Å
O ×1 at 0.2983 0.6594 0.6544; neighbours 3 Fe at 1.86–1.93 Å
O ×1 at 0.3180 0.0460 0.2611; neighbours 3 Fe at 1.87–2.02 Å
O ×1 at 0.2911 0.4322 0.8608; neighbours 3 Fe at 1.88–1.94 Å
O ×1 at 0.3090 0.2395 0.0722; neighbours 3 Fe at 1.84–1.91 Å
O ×1 at 0.3147 0.8585 0.4613; neighbours 3 Fe at 1.86–1.99 Å
O ×1 at 0.1909 0.9369 0.8694; neighbours 3 Fe at 1.83–1.94 Å
O ×1 at 0.1860 0.7465 0.0616; neighbours 3 Fe at 1.84–2.14 Å
O ×1 at 0.1766 0.1594 0.6673; neighbours 3 Fe at 1.80–2.14 Å
F ×1 at 0.7896 0.4762 0.7441; neighbours 3 Fe at 1.99–2.13 Å
F ×1 at 0.6942 0.7424 0.9385; neighbours 3 Fe at 1.98–2.07 Å
F ×1 at 0.1976 0.3496 0.4566; neighbours 3 Fe at 1.99–2.13 Å
F ×1 at 0.2079 0.5502 0.2626; neighbours 3 Fe at 2.02–2.12 Å
Volume 151.8 Å³ per formula unit, formation energy -23.47 eV per formula unit